## Crystal structures (calculated, from a machine-learned potential, ±0.03 eV per atom)

Mg6YBiO8
Space group Cm (No. 8), 32 atoms in the conventional cell
Cell: a = 5.963 Å, b = 5.992 Å, c = 11.258 Å, β = 93.00 °
Y ×2 at 0.5001 0.5000 0.0893
Mg ×2 at 0.0043 0.0000 0.4824
Mg ×2 at 0.5002 0.0000 0.4810
Mg ×4 at 0.2705 0.2504 0.6650
Mg ×4 at 0.7338 0.7570 0.2942
Bi ×2 at 0.5681 0.0000 0.9411
O ×2 at 0.0220 0.0000 0.6684
O ×2 at 0.9886 0.0000 0.2902
O ×2 at 0.5195 0.0000 0.6730
O ×2 at 0.4796 0.0000 0.3033
O ×4 at 0.7052 0.7825 0.0939
O ×4 at 0.2522 0.2514 0.4824
Volume 200.8 Å³ per formula unit, formation energy -43.67 eV per formula unit

MgZn2Bi4O10
Space group P1 (No. 1), 17 atoms in the conventional cell
Cell: a = 3.915 Å, b = 5.756 Å, c = 11.388 Å, α = 80.22 °, β = 81.80 °, γ = 71.43 °
Mg ×1 at 0.3672 0.0462 0.1628
Zn ×1 at 0.6032 0.4680 0.2830
Zn ×1 at 0.3510 0.6473 0.7350
Bi ×1 at 0.7786 0.8488 0.4415
Bi ×1 at 0.1196 0.2757 0.5938
Bi ×1 at 0.8758 0.2103 0.8892
Bi ×1 at 0.1178 0.6389 0.0572
O ×1 at 0.9076 0.5287 0.7488
O ×1 at 0.1667 0.3984 0.2202
O ×1 at 0.2903 0.3035 0.9859
O ×1 at 0.5905 0.6598 0.0993
O ×1 at 0.4246 0.8212 0.3230
O ×1 at 0.5846 0.2287 0.6988
O ×1 at 0.6560 0.2256 0.4273
O ×1 at 0.3159 0.8824 0.5853
O ×1 at 0.9165 0.9883 0.1135
O ×1 at 0.1999 0.8072 0.8854
Volume 238.7 Å³ per formula unit, formation energy -23.25 eV per formula unit

MgZn2Bi4O12
Space group P1 (No. 1), 19 atoms in the conventional cell
Cell: a = 5.969 Å, b = 6.081 Å, c = 7.565 Å, α = 84.59 °, β = 89.57 °, γ = 80.65 °
Mg ×1 at 0.1741 0.8843 0.9621
Zn ×1 at 0.5399 0.4646 0.2418
Zn ×1 at 0.9671 0.0976 0.6273
Bi ×1 at 0.5867 0.0726 0.9694
Bi ×1 at 0.0011 0.4680 0.0113
Bi ×1 at 0.0689 0.5637 0.4834
Bi ×1 at 0.4791 0.9889 0.5116
O ×1 at 0.3764 0.6758 0.4240
O ×1 at 0.8420 0.8334 0.5406
O ×1 at 0.1817 0.1601 0.0543
O ×1 at 0.6856 0.3795 0.9947
O ×1 at 0.6333 0.1774 0.6784
O ×1 at 0.1708 0.2263 0.4399
O ×1 at 0.8783 0.8099 0.9303
O ×1 at 0.2736 0.6006 0.0906
O ×1 at 0.8557 0.5456 0.2688
O ×1 at 0.2702 0.9051 0.7148
O ×1 at 0.5932 0.1289 0.2837
O ×1 at 0.0490 0.4045 0.7354
Volume 269.7 Å³ per formula unit, formation energy -20.89 eV per formula unit

MgBi2Zr2O8
Space group C2 (No. 5), 26 atoms in the conventional cell
Cell: a = 6.939 Å, b = 14.820 Å, c = 5.284 Å, β = 129.88 °
Mg ×2 at 0.0000 0.4784 0.5000
Zr ×2 at 0.0000 0.6741 0.5000
Zr ×2 at 0.0000 0.3180 0.0000
Bi ×2 at 0.5000 0.6422 0.5000
Bi ×2 at 0.5000 0.3288 0.0000
O ×4 at 0.7534 0.7157 0.0017
O ×4 at 0.7917 0.5754 0.4817
O ×4 at 0.8433 0.4051 0.1051
O ×4 at 0.7429 0.2706 0.5175
Volume 208.5 Å³ per formula unit, formation energy -32.47 eV per formula unit